# Crystal structures (calculated, ±5 kJ/mol per atom)

### LiBiTe2
Space group P4mm (No. 99), 4 atoms in the conventional cell
Cell: a = 4.330 Å, c = 6.366 Å
Li ×1 at 0.5000 0.5000 0.0004; neighbours 5 Te at 2.92–3.06 Å
Bi ×1 at 0.0000 0.0000 0.5493; neighbours 6 Te at 2.81–3.55 Å
Te ×1 at 0.5000 0.5000 0.4590; neighbours 1 Li at 2.92 Å, 4 Bi at 3.12 Å
Te ×1 at 0.0000 0.0000 0.9913; neighbours 2 Bi at 2.81–3.55 Å, 4 Li at 3.06 Å
Volume 119.4 Å³ per formula unit, formation energy -188 kJ/mol
Same arrangement of atoms: AgSbTe2

---

### Li2TiBi
Space group Fm-3m (No. 225), 16 atoms in the conventional cell
Cell: a = 6.621 Å
Li ×8 at 0.2500 0.2500 0.7500; neighbours 4 Bi at 2.87 Å, 4 Ti at 2.87 Å
Ti ×4 at 0.5000 0.5000 0.0000; neighbours 8 Li at 2.87 Å, 6 Bi at 3.31 Å
Bi ×4 at 0.5000 0.5000 0.5000; neighbours 8 Li at 2.87 Å, 6 Ti at 3.31 Å
Volume 72.6 Å³ per formula unit, formation energy 13 kJ/mol
Same arrangement of atoms: DyAu2Sn, Mg2LaHo, Li2CaAl, PuHg2In

---

### Li2TlBi
Space group Fm-3m (No. 225), 16 atoms in the conventional cell
Cell: a = 7.039 Å
Li ×8 at 0.2500 0.2500 0.7500; neighbours 4 Tl at 3.05 Å, 4 Bi at 3.05 Å
Tl ×4 at 0.0000 0.0000 0.5000; neighbours 8 Li at 3.05 Å, 6 Bi at 3.52 Å
Bi ×4 at 0.0000 0.0000 0.0000; neighbours 8 Li at 3.05 Å, 6 Tl at 3.52 Å
Volume 87.2 Å³ per formula unit, formation energy -159 kJ/mol
Same arrangement of atoms: ErTmZn2, YLuIn2, PrNdZn2, RbAcTe2

---

### Lu5Bi3
Space group Pnma (No. 62), 32 atoms in the conventional cell
Cell: a = 7.966 Å, b = 9.234 Å, c = 11.587 Å
Lu ×4 at 0.0204 0.7500 0.5093; neighbours 5 Bi at 3.05–3.14 Å, 10 Lu at 3.22–4.63 Å
Lu ×4 at 0.3515 0.7500 0.2842; neighbours 5 Bi at 3.04–3.26 Å, 12 Lu at 3.36–4.63 Å
Lu ×4 at 0.1856 0.7500 0.7836; neighbours 6 Bi at 3.03–3.32 Å, 12 Lu at 3.44–4.63 Å
Lu ×8 at 0.1909 0.5664 0.0595; neighbours 5 Bi at 3.02–3.41 Å, 10 Lu at 3.22–4.56 Å
Bi ×4 at 0.4002 0.7500 0.5441; neighbours 8 Lu at 3.02–3.26 Å
Bi ×8 at 0.0643 0.5033 0.3250; neighbours 9 Lu at 3.10–3.41 Å
Volume 213.1 Å³ per formula unit, formation energy -577 kJ/mol

---

# Crystal structures (±1.2 kcal/mol per atom)

LuBi3
Space group Pm-3m (No. 221), 4 atoms in the conventional cell
Cell: a = 4.849 Å
Lu ×1; neighbours 12 Bi at 3.43 Å
Bi ×3; neighbours 8 Bi at 3.43 Å, 4 Lu at 3.43 Å
Volume 114.0 Å³ per formula unit, formation energy -25 kcal/mol
Same arrangement of atoms: Cs3Yb, NdGd3, Ca3Y, FePd3

---

LuBi
Space group Fm-3m (No. 225), 8 atoms in the conventional cell
Cell: a = 6.129 Å
Lu ×4; neighbours 6 Bi at 3.06 Å, 12 Lu at 4.33 Å
Bi ×4; neighbours 6 Lu at 3.06 Å
Volume 57.6 Å³ per formula unit, formation energy -45 kcal/mol
Same arrangement of atoms: YAs, DyBi, LaAs, KGe

---

Lu6MnBi2
Space group P-62m (No. 189), 9 atoms in the conventional cell
Cell: a = 8.000 Å, c = 4.171 Å
Lu ×3; neighbours 2 Mn at 2.81 Å, 2 Bi at 3.13 Å, 10 Lu at 3.26–4.17 Å
Lu ×3; neighbours 1 Mn at 3.11 Å, 4 Bi at 3.24 Å, 12 Lu at 3.42–4.29 Å
Mn ×1; neighbours 9 Lu at 2.81–3.11 Å
Bi ×2; neighbours 9 Lu at 3.13–3.24 Å
Volume 231.2 Å³ per formula unit, formation energy -105 kcal/mol
Same arrangement of atoms: Dy6FeBi2, Ho6FeBi2, Sc6RuTe2, Y6FeBi2

---

Lu5Ni2Bi
Space group I4/mcm (No. 140), 32 atoms in the conventional cell
Cell: a = 7.511 Å, c = 12.979 Å
Lu ×4; neighbours 4 Ni at 2.93 Å, 2 Bi at 3.24 Å, 8 Lu at 3.35 Å
Lu ×16; neighbours 3 Ni at 2.80–2.86 Å, 2 Bi at 3.20 Å, 11 Lu at 3.27–4.02 Å
Ni ×8; neighbours 8 Lu at 2.80–2.93 Å, 1 Ni at 2.85 Å
Bi ×4; neighbours 10 Lu at 3.20–3.24 Å
Volume 183.0 Å³ per formula unit, formation energy -95 kcal/mol
Same arrangement of atoms: Dy5Au2Bi, Y5Ni2Bi, Tb5Pd2Sb, Ho5Pt2Bi